Crystal structures (calculated, from a machine-learned potential, ±3 kJ/mol per atom)

Eu2B2O5
Space group P2_1/c (No. 14), 36 atoms in the conventional cell
Cell: a = 7.740 Å, b = 5.310 Å, c = 11.830 Å, β = 93.02 °
Eu ×4 at 0.6245 0.9166 0.3398; neighbours 7 O at 2.41–2.74 Å
Eu ×4 at 0.8820 0.4599 0.1325; neighbours 7 O at 2.45–2.97 Å
B ×4 at 0.1598 0.9584 0.0828; neighbours 3 O at 1.35–1.44 Å
B ×4 at 0.6598 0.9329 0.0954; neighbours 3 O at 1.35–1.42 Å
O ×4 at 0.6068 0.7176 0.1453; neighbours 1 B at 1.36 Å, 3 Eu at 2.41–2.54 Å
O ×4 at 0.6426 0.1598 0.1445; neighbours 1 B at 1.35 Å, 3 Eu at 2.45–2.66 Å
O ×4 at 0.7475 0.6091 0.4948; neighbours 2 B at 1.42–1.44 Å, 2 Eu at 2.60–2.97 Å
O ×4 at 0.1463 0.7053 0.0705; neighbours 1 B at 1.35 Å, 3 Eu at 2.53–2.56 Å
O ×4 at 0.9029 0.5996 0.3327; neighbours 1 B at 1.36 Å, 3 Eu at 2.48–2.74 Å
Volume 121.4 Å³ per formula unit, formation energy -2702 kJ/mol

---

CsMg14WO16
Space group Pm (No. 6), 32 atoms in the conventional cell
Cell: a = 8.492 Å, b = 4.096 Å, c = 10.498 Å, β = 93.25 °
Cs ×1 at 0.0465 0.0000 0.0328; neighbours 8 O at 2.64–3.77 Å
Mg ×1 at 0.4901 0.0000 0.0649; neighbours 5 O at 1.93–2.22 Å
Mg ×1 at 0.9984 0.0000 0.5126; neighbours 6 O at 2.05–2.15 Å
Mg ×1 at 0.3379 0.5000 0.9134; neighbours 4 O at 1.96–2.05 Å
Mg ×1 at 0.7309 0.5000 0.0455; neighbours 5 O at 1.97–2.54 Å
Mg ×1 at 0.2385 0.5000 0.5111; neighbours 6 O at 2.01–2.21 Å
Mg ×1 at 0.7594 0.5000 0.4870; neighbours 6 O at 2.01–2.25 Å
Mg ×1 at 0.9918 0.5000 0.3120; neighbours 5 O at 2.01–2.10 Å
Mg ×1 at 0.4748 0.5000 0.2624; neighbours 6 O at 2.05–2.35 Å
Mg ×1 at 0.9735 0.5000 0.7495; neighbours 4 O at 1.96–2.12 Å
Mg ×1 at 0.5220 0.5000 0.6850; neighbours 5 O at 1.94–2.09 Å
Mg ×1 at 0.2277 0.0000 0.3095; neighbours 5 O at 1.99–2.09 Å
Mg ×1 at 0.7520 0.0000 0.2714; neighbours 6 O at 1.98–2.41 Å
Mg ×1 at 0.2644 0.0000 0.7242; neighbours 6 O at 2.04–2.25 Å
Mg ×1 at 0.7630 0.0000 0.7001; neighbours 5 O at 2.05–2.24 Å
W ×1 at 0.5001 0.0000 0.4844; neighbours 6 O at 2.05–2.20 Å
O ×1 at 0.9931 0.0000 0.3081; neighbours 5 Mg at 1.99–2.15 Å, 1 Cs at 2.95 Å
O ×1 at 0.4679 0.0000 0.2747; neighbours 5 Mg at 2.05–2.41 Å, 1 W at 2.20 Å
O ×1 at 0.0088 0.0000 0.7088; neighbours 5 Mg at 2.06–2.17 Å, 1 Cs at 3.40 Å
O ×1 at 0.5210 0.0000 0.6842; neighbours 4 Mg at 2.05–2.24 Å, 1 W at 2.10 Å
O ×1 at 0.2317 0.5000 0.3027; neighbours 5 Mg at 2.05–2.19 Å, 2 Cs at 3.77 Å
O ×1 at 0.7441 0.5000 0.2875; neighbours 6 Mg at 2.06–2.54 Å
O ×1 at 0.2871 0.5000 0.7200; neighbours 5 Mg at 2.05–2.21 Å
O ×1 at 0.7500 0.5000 0.6779; neighbours 5 Mg at 1.94–2.06 Å
O ×1 at 0.8969 0.5000 0.9222; neighbours 2 Mg at 1.96 Å, 2 Cs at 2.64 Å
O ×1 at 0.4810 0.5000 0.0671; neighbours 5 Mg at 1.96–2.15 Å
O ×1 at 0.0017 0.5000 0.5034; neighbours 5 Mg at 2.01–2.05 Å
O ×1 at 0.4944 0.5000 0.4863; neighbours 2 W at 2.05 Å, 4 Mg at 2.09–2.35 Å
O ×1 at 0.3351 0.0000 0.9131; neighbours 4 Mg at 2.01–2.05 Å, 1 Cs at 2.82 Å
O ×1 at 0.7170 0.0000 0.0833; neighbours 4 Mg at 1.93–2.09 Å, 1 Cs at 2.88 Å
O ×1 at 0.2506 0.0000 0.5091; neighbours 5 Mg at 2.05–2.25 Å, 1 W at 2.15 Å
O ×1 at 0.7489 0.0000 0.4861; neighbours 5 Mg at 2.05–2.26 Å, 1 W at 2.11 Å
Volume 364.6 Å³ per formula unit, formation energy -8202 kJ/mol